# Crystal structures of MgCu4Cl2O6 (computed, ±2 kcal/mol)

A) C2/m, 154.1 Å³ per formula unit, relative energy 0.0 kcal/mol; a = 10.516 Å, b = 6.129 Å, c = 5.508 Å, β = 119.8 °
   Mg: 6 O at 2.05–2.23 Å, 2 Cl at 2.92 Å
   Cu: 4 O at 1.84–2.01 Å, 0 to 2 Cl at 2.56–2.71 Å
   Cl: 3 Cu at 2.56–2.71 Å, 1 Mg at 2.92 Å
   O: 2 to 3 Cu at 1.84–2.01 Å, 1 Mg at 2.05–2.23 Å
B) Cm, 158.8 Å³ per formula unit, relative energy 20.7 kcal/mol; a = 10.716 Å, b = 6.107 Å, c = 5.535 Å, β = 118.7 °
   Mg: 4 O at 2.20–2.23 Å, 2 Cl at 2.41 Å
   Cu: 4 O at 1.80–2.05 Å, 0 to 2 Cl at 2.55–2.69 Å
   Cl: 1 Mg at 2.41 Å, 3 Cu at 2.55–2.69 Å
   O: 2 to 3 Cu at 1.80–2.05 Å, 0 to 1 Mg at 2.20–2.23 Å


# Crystal structures of MgCu4Ge2O8 (±10 kJ/mol)

A) P1, 197.9 Å³ per formula unit, energy above the lowest 15.6 kJ/mol; a = 5.178 Å, b = 5.338 Å, c = 7.926 Å, α = 82.8 °, β = 79.8 °, γ = 66.8 °
   Mg: 5 O at 1.94–2.16 Å
   Cu: 2 to 4 O at 1.83–2.39 Å
   Ge: 4 O at 1.73–1.80 Å
   O: 1 Ge at 1.73–1.80 Å, 1 to 2 Cu at 1.83–2.39 Å, 0 to 1 Mg at 1.94–2.16 Å
B) P1, 185.6 Å³ per formula unit, energy above the lowest 0.0 kJ/mol; a = 4.866 Å, b = 6.142 Å, c = 6.412 Å, α = 102.9 °, β = 94.3 °, γ = 93.7 °
   Mg: 4 O at 1.94–2.00 Å
   Cu: 2 to 6 O at 1.87–2.43 Å, 0 to 1 Cu at 2.47 Å
   Ge: 4 O at 1.73–1.78 Å
   O: 1 Ge at 1.73–1.78 Å, 1 to 3 Cu at 1.87–2.43 Å, 0 to 1 Mg at 1.94–2.00 Å